## Crystal structures of CaB3O8 (computed, ±8 kJ/mol)

1) P2_1/c, 122.5 Å³ per formula unit, relative energy 176.9 kJ/mol; a = 6.527 Å, b = 9.680 Å, c = 8.397 Å, β = 112.5 °
   Ca: 10 O at 2.33–3.04 Å
   B: 3 to 4 O at 1.36–1.48 Å
   O: 0 to 2 B at 1.36–1.48 Å, 1 to 2 Ca at 2.33–3.04 Å, 0 to 1 O at 1.20 Å

2) P2_1/c, 121.8 Å³ per formula unit, relative energy 0.0 kJ/mol; a = 6.397 Å, b = 9.949 Å, c = 8.495 Å, β = 115.7 °
   Ca: 10 O at 2.39–3.14 Å
   B: 3 to 4 O at 1.36–1.52 Å
   O: 0 to 2 B at 1.36–1.52 Å, 1 to 2 Ca at 2.39–3.14 Å, 0 to 1 O at 1.20–1.46 Å

---

## Crystal structures of CaB2O6 (±6 kJ/mol)

1) C2/c, 102.0 Å³ per formula unit, energy above the lowest 0.0 kJ/mol; a = 9.152 Å, b = 10.077 Å, c = 4.483 Å, β = 99.3 °
   Ca: 8 O at 2.30–2.56 Å
   B: 4 O at 1.43–1.54 Å
   O: 1 to 2 B at 1.43–1.54 Å, 1 to 2 Ca at 2.30–2.56 Å, 0 to 1 O at 1.49 Å
2) P2_1/c, 100.9 Å³ per formula unit, energy above the lowest 70.8 kJ/mol; a = 7.237 Å, b = 12.652 Å, c = 10.731 Å, β = 124.8 °
   Ca: 9 O at 2.33–2.86 Å
   B: 4 O at 1.40–1.53 Å
   O: 1 to 2 B at 1.40–1.53 Å, 1 to 2 Ca at 2.33–2.86 Å, 0 to 1 O at 1.54 Å

---

## Crystal structures of CaB3O10 (±2 kcal/mol)

a) P-1, 186.1 Å³ per formula unit, relative energy 31.0 kcal/mol
   Ca: 9 O at 2.28–3.08 Å
   B: 3 O at 1.30–1.48 Å
   O: 0 to 2 B at 1.30–1.48 Å, 0 to 2 O at 1.20–1.53 Å, 0 to 2 Ca at 2.28–3.08 Å
b) P1, 153.6 Å³ per formula unit, relative energy 14.2 kcal/mol
   Ca: 9 to 10 O at 2.37–2.75 Å
   B: 3 to 4 O at 1.35–1.53 Å
   O: 0 to 2 O at 1.23–1.55 Å, 0 to 2 B at 1.35–1.53 Å, 0 to 2 Ca at 2.37–2.75 Å
c) P-1, 177.0 Å³ per formula unit, relative energy 0.0 kcal/mol
   Ca: 7 O at 2.22–2.67 Å
   B: 3 to 4 O at 1.31–1.48 Å
   O: 0 to 2 B at 1.31–1.48 Å, 0 to 2 Ca at 2.22–2.67 Å, 0 to 1 O at 1.20–1.54 Å

---

## Crystal structures of CaB2H2 (±0.8 kcal/mol)

A) P-1, 54.0 Å³ per formula unit, relative energy 20.6 kcal/mol
   Ca: 6 H at 2.26–2.46 Å, 4 B at 2.62–3.16 Å
   B: 3 to 4 B at 1.63–1.83 Å, 1 to 3 Ca at 2.62–3.16 Å, 0 to 1 H at 1.23 Å
   H: 0 to 1 B at 1.23 Å, 2 to 4 Ca at 2.26–2.46 Å

B) P2_1/m, 47.7 Å³ per formula unit, relative energy 0.4 kcal/mol
   Ca: 6 H at 2.15–2.51 Å, 8 B at 2.75–2.95 Å
   B: 1 H at 1.24 Å, 2 B at 1.72 Å, 4 Ca at 2.75–2.95 Å
   H: 1 B at 1.24 Å, 3 Ca at 2.15–2.51 Å

C) Ima2, 49.5 Å³ per formula unit, relative energy 17.7 kcal/mol
   Ca: 4 H at 2.10–2.22 Å, 9 B at 2.49–3.08 Å
   B: 0 to 2 H at 1.23–1.25 Å, 2 B at 1.67–1.84 Å, 3 to 6 Ca at 2.49–3.08 Å
   H: 1 B at 1.23–1.25 Å, 2 Ca at 2.10–2.22 Å

D) Cmc2_1, 53.2 Å³ per formula unit, relative energy 0.0 kcal/mol
   Ca: 5 H at 2.20–2.74 Å, 9 B at 2.66–3.13 Å
   B: 1 H at 1.24 Å, 2 B at 1.72 Å, 4 to 5 Ca at 2.66–3.13 Å
   H: 1 B at 1.24 Å, 2 to 3 Ca at 2.20–2.74 Å

---

## Crystal structures of CaMgB6O17 (±7 meV/atom)

a) P1, 287.7 Å³ per formula unit, energy above the lowest 51 meV/atom; a = 5.988 Å, b = 8.377 Å, c = 11.483 Å, α = 91.2 °, β = 90.5 °, γ = 92.0 °
   Ca: 10 O at 2.30–3.05 Å
   Mg: 5 to 6 O at 1.89–2.50 Å
   B: 3 to 4 O at 1.32–1.55 Å
   O: 0 to 1 O at 1.20–1.50 Å, 0 to 2 Mg at 1.89–2.50 Å, 0 to 2 B at 1.32–1.55 Å, 0 to 2 Ca at 2.30–3.05 Å

b) P1, 285.3 Å³ per formula unit, energy above the lowest 0 meV/atom; a = 6.931 Å, b = 7.752 Å, c = 10.633 Å, α = 91.2 °, β = 92.4 °, γ = 90.4 °
   Ca: 7 to 8 O at 2.25–2.98 Å
   Mg: 4 to 6 O at 1.82–2.50 Å
   B: 3 to 4 O at 1.32–1.71 Å
   O: 0 to 1 O at 1.20–1.46 Å, 0 to 2 Mg at 1.82–2.50 Å, 0 to 2 B at 1.32–1.71 Å, 0 to 1 Ca at 2.25–2.98 Å

---

## Crystal structures of CaMg14B (±10 kJ/mol)

a) P1, 365.9 Å³ per formula unit, energy above the lowest 0.0 kJ/mol; a = 5.904 Å, b = 6.530 Å, c = 10.053 Å, α = 88.1 °, β = 85.1 °, γ = 71.3 °
   Ca: 1 B at 2.71 Å, 14 Mg at 3.16–3.72 Å
   Mg: 7 to 11 Mg at 2.86–3.52 Å, 0 to 1 B at 2.43–2.62 Å, 0 to 2 Ca at 3.16–3.72 Å
   B: 6 Mg at 2.43–2.62 Å, 1 Ca at 2.71 Å

b) P1, 377.4 Å³ per formula unit, energy above the lowest 25.5 kJ/mol; a = 6.052 Å, b = 6.959 Å, c = 9.597 Å, α = 88.3 °, β = 88.5 °, γ = 69.1 °
   Ca: 14 Mg at 3.17–3.87 Å
   Mg: 7 to 10 Mg at 2.90–3.52 Å, 0 to 2 Ca at 3.17–3.87 Å, 0 to 1 B at 2.31–2.59 Å
   B: 7 Mg at 2.31–2.59 Å

---

## Crystal structures of CaB4O7 (±8 kJ/mol)

1) P2_1/c, 117.1 Å³ per formula unit, energy above the lowest 8.2 kJ/mol; a = 7.779 Å, b = 9.851 Å, c = 14.344 Å, β = 121.6 °
   Ca: 8 O at 2.25–3.11 Å
   B: 3 to 4 O at 1.34–1.53 Å
   O: 2 B at 1.34–1.53 Å, 0 to 2 Ca at 2.25–3.11 Å

2) Pmn2_1, 95.5 Å³ per formula unit, energy above the lowest 0.0 kJ/mol; a = 10.538 Å, b = 4.346 Å, c = 4.170 Å
   Ca: 13 O at 2.41–3.07 Å
   B: 4 O at 1.42–1.53 Å
   O: 2 to 3 B at 1.42–1.53 Å, 1 to 3 Ca at 2.41–3.07 Å

---

## Relaxed crystal structures (±1.2 kcal/mol per atom)

### CaPt6B4
Space group P-1 (No. 2), 11 atoms in the conventional cell
Cell: a = 5.264 Å, b = 5.468 Å, c = 6.207 Å, α = 67.04 °, β = 89.57 °, γ = 89.64 °
Ca ×1 at 0.5000 0.0000 0.0000
B ×2 at 0.5712 0.3206 0.2933
B ×2 at 0.0711 0.6854 0.7096
Pt ×2 at 0.7506 0.4709 0.5203
Pt ×2 at 0.7516 0.5196 0.9539
Pt ×2 at 0.7501 0.9502 0.5380
Volume 164.5 Å³ per formula unit, formation energy −80 kcal/mol

### Ca7Rh20B14
Space group Fmmm (No. 69), 164 atoms in the conventional cell
Cell: a = 5.516 Å, b = 9.627 Å, c = 40.283 Å
Ca ×8 at 0.0000 0.5000 0.1462
Ca ×8 at 0.0000 0.0000 0.2782
Ca ×4 at 0.5000 0.5000 0.5000
Ca ×8 at 0.0000 0.5000 0.0728
B ×16 at 0.5000 0.8340 0.4278
B ×16 at 0.0000 0.6669 0.3556
B ×16 at 0.5000 0.6601 0.2166
B ×8 at 0.0000 0.6664 0.5000
Rh ×16 at 0.7500 0.7500 0.3197
Rh ×8 at 0.0000 0.0000 0.1081
Rh ×16 at 0.2500 0.7500 0.4639
Rh ×8 at 0.5000 0.0000 0.3196
Rh ×16 at 0.2500 0.7500 0.1083
Rh ×8 at 0.5000 0.5000 0.0360
Rh ×8 at 0.7500 0.7500 0.2500
Volume 534.8 Å³ per formula unit, formation energy −556 kcal/mol

### Ca3Rh8B6
Space group Fmmm (No. 69), 68 atoms in the conventional cell
Cell: a = 5.481 Å, b = 9.678 Å, c = 16.999 Å
Ca ×8 at 0.0000 0.5000 0.8184
Ca ×4 at 0.5000 0.5000 0.5000
B ×16 at 0.0000 0.8407 0.8286
B ×8 at 0.0000 0.6672 0.5000
Rh ×16 at 0.7500 0.7500 0.5850
Rh ×8 at 0.0000 0.0000 0.9141
Rh ×8 at 0.2500 0.7500 0.7500
Volume 225.4 Å³ per formula unit, formation energy −232 kcal/mol